## LRh3B2 in P6/mmm (No. 191): L = Tb, Dy, Ho, Tm and Lu (calculated, ±5 kJ/mol per atom)

| compound | a (Å) | c (Å) | volume per formula unit (Å³) | formation energy from the elements (kJ/mol) |
| --- | --- | --- | --- | --- |
| TbRh3B2 | 5.377 | 3.102 | 77.7 | -413 |
| DyRh3B2 | 5.371 | 3.098 | 77.4 | -416 |
| HoRh3B2 | 5.361 | 3.100 | 77.1 | -417 |
| TmRh3B2 | 5.354 | 3.090 | 76.7 | -415 |
| LuRh3B2 | 5.334 | 3.099 | 76.4 | -414 |

---

## CaZ in Fm-3m (No. 225): Z = S, Se and Te (±0.7 kcal/mol per atom)

compound: CaS, CaSe, CaTe
a (Å): 5.670, 5.904, 6.326
Z–Ca distance (Å): 2.83, 2.95, 3.16
formation energy (kcal/mol): -114, -107, -87

---

## RSmHg2 in Fm-3m (No. 225): R = Nd, Eu, Ho, Er and Tm (±1.2 kcal/mol per atom)

| compound | a (Å) | energy of formation (kcal/mol) |
| --- | --- | --- |
| NdSmHg2 | 7.489 | -60 |
| EuSmHg2 | 7.593 | -58 |
| HoSmHg2 | 7.372 | -60 |
| ErSmHg2 | 7.359 | -59 |
| TmSmHg2 | 7.357 | -59 |

---

## LSmIn2 in Fm-3m (No. 225): L = Pr, Pm, Gd and Ho

compound,a (Å),L–In distance (Å),formation energy from the elements (kcal/mol)
PrSmIn2,7.625,3.30,-57
PmSmIn2,7.583,3.28,-57
GdSmIn2,7.542,3.27,-55
HoSmIn2,7.487,3.24,-56